# Crystal structures (calculated, machine-learned potential, ±1.2 kcal/mol per atom)

### PdC2N4O4
Space group P-1 (No. 2), 11 atoms in the conventional cell
Cell: a = 3.288 Å, b = 7.023 Å, c = 7.907 Å, α = 106.04 °, β = 91.26 °, γ = 98.44 °
Pd ×1 at 0.0000 0.0000 0.0000; neighbours 4 N at 1.84–2.10 Å
C ×2 at 0.4408 0.3723 0.6609; neighbours 2 O at 1.16 Å
N ×2 at 0.8934 0.7410 0.0158; neighbours 1 Pd at 1.84 Å
N ×2 at 0.9594 0.8961 0.7241; neighbours 1 Pd at 2.10 Å
O ×2 at 0.3198 0.5235 0.6788; neighbours 1 C at 1.16 Å
O ×2 at 0.5616 0.2212 0.6412; neighbours 1 C at 1.16 Å
Volume 173.2 Å³ per formula unit, formation energy 233 kcal/mol

---

### CaSi7N10
Space group Pc (No. 7), 36 atoms in the conventional cell
Cell: a = 6.788 Å, b = 6.738 Å, c = 9.580 Å, β = 105.66 °
Ca ×2 at 0.9155 0.0102 0.6330; neighbours 6 N at 2.43–3.19 Å
Si ×2 at 0.5411 0.9759 0.8282; neighbours 4 N at 1.67–1.77 Å, 1 Si at 2.51 Å
Si ×2 at 0.3536 0.0253 0.0179; neighbours 4 N at 1.66–1.77 Å, 1 Si at 2.51 Å
Si ×2 at 0.1118 0.3959 0.0760; neighbours 4 N at 1.68–1.76 Å
Si ×2 at 0.6655 0.3682 0.9937; neighbours 4 N at 1.70–1.73 Å
Si ×2 at 0.8519 0.6254 0.8121; neighbours 4 N at 1.68–1.78 Å
Si ×2 at 0.2982 0.6209 0.8851; neighbours 4 N at 1.70–1.72 Å
Si ×2 at 0.4859 0.3705 0.6895; neighbours 4 N at 1.71 Å
N ×2 at 0.7547 0.8493 0.8340; neighbours 2 Si at 1.67 Å, 2 Ca at 2.69–2.93 Å
N ×2 at 0.5703 0.1331 0.9785; neighbours 3 Si at 1.70–1.77 Å, 1 Ca at 2.60 Å
N ×2 at 0.3229 0.8706 0.8667; neighbours 3 Si at 1.70–1.77 Å, 1 Ca at 3.19 Å
N ×2 at 0.1569 0.1633 0.0295; neighbours 2 Si at 1.66–1.68 Å, 1 Ca at 2.43 Å
N ×2 at 0.2886 0.5021 0.7262; neighbours 3 Si at 1.71–1.75 Å
N ×2 at 0.4544 0.1181 0.6729; neighbours 3 Si at 1.72–1.75 Å
N ×2 at 0.8874 0.3774 0.1342; neighbours 3 Si at 1.73–1.78 Å, 1 Ca at 2.62 Å
N ×2 at 0.0807 0.5774 0.9406; neighbours 3 Si at 1.72–1.75 Å
N ×2 at 0.7042 0.4197 0.8261; neighbours 3 Si at 1.72 Å
N ×2 at 0.4988 0.5388 0.0252; neighbours 3 Si at 1.70–1.72 Å
Volume 211.0 Å³ per formula unit, formation energy -512 kcal/mol

---

# Crystal structures (±0.05 eV/atom)

Ba2MgMo4P8O28
Space group P1 (No. 1), 43 atoms in the conventional cell
Cell: a = 7.698 Å, b = 7.713 Å, c = 9.998 Å, α = 76.76 °, β = 80.00 °, γ = 88.46 °
Ba ×1 at 0.0054 0.5198 0.0667; neighbours 11 O at 2.66–3.47 Å
Ba ×1 at 0.4901 0.9852 0.5270; neighbours 11 O at 2.77–3.39 Å
Mg ×1 at 0.8597 0.3968 0.7548; neighbours 5 O at 1.93–2.23 Å
Mo ×1 at 0.9931 0.9929 0.4887; neighbours 6 O at 2.05–2.16 Å
Mo ×1 at 0.0142 0.0088 0.0006; neighbours 6 O at 2.14–2.24 Å
Mo ×1 at 0.4554 0.5495 0.2460; neighbours 6 O at 2.06–2.15 Å
Mo ×1 at 0.4946 0.4530 0.7610; neighbours 5 O at 2.10–2.35 Å
P ×1 at 0.8043 0.7437 0.3109; neighbours 4 O at 1.50–1.64 Å
P ×1 at 0.2763 0.1825 0.1917; neighbours 4 O at 1.51–1.61 Å
P ×1 at 0.1779 0.2392 0.6759; neighbours 4 O at 1.48–1.65 Å
P ×1 at 0.7698 0.8105 0.8113; neighbours 4 O at 1.50–1.62 Å
P ×1 at 0.7323 0.3683 0.4571; neighbours 4 O at 1.51–1.59 Å
P ×1 at 0.6491 0.2643 0.0631; neighbours 4 O at 1.50–1.59 Å
P ×1 at 0.2379 0.6271 0.5347; neighbours 4 O at 1.49–1.62 Å
P ×1 at 0.3730 0.7527 0.9331; neighbours 4 O at 1.50–1.60 Å
O ×1 at 0.9503 0.7933 0.1884; neighbours 1 P at 1.50 Å, 1 Mo at 2.20 Å, 1 Ba at 2.66 Å
O ×1 at 0.2193 0.0406 0.3235; neighbours 1 P at 1.51 Å, 1 Mo at 2.16 Å, 1 Ba at 3.11 Å
O ×1 at 0.0311 0.2085 0.8035; neighbours 1 P at 1.53 Å, 1 Mg at 1.97 Å, 1 Mo at 2.19 Å
O ×1 at 0.8062 0.9437 0.6712; neighbours 1 P at 1.52 Å, 1 Mo at 2.08 Å, 1 Ba at 3.01 Å
O ×1 at 0.6177 0.7454 0.2830; neighbours 1 P at 1.51 Å, 1 Mo at 2.12 Å, 1 Ba at 3.39 Å
O ×1 at 0.2675 0.3708 0.2174; neighbours 1 P at 1.53 Å, 1 Mo at 2.12 Å, 1 Ba at 2.79 Å
O ×1 at 0.3632 0.2173 0.6994; neighbours 1 P at 1.48 Å, 1 Mo at 2.35 Å, 1 Ba at 2.80 Å
O ×1 at 0.8335 0.6235 0.8062; neighbours 1 P at 1.52 Å, 1 Mg at 1.93 Å, 1 Ba at 3.06 Å
O ×1 at 0.8119 0.8359 0.4285; neighbours 1 P at 1.52 Å, 1 Mo at 2.12 Å, 1 Ba at 2.82 Å
O ×1 at 0.1813 0.1787 0.0728; neighbours 1 P at 1.51 Å, 1 Mo at 2.18 Å, 1 Ba at 2.92 Å
O ×1 at 0.1518 0.1482 0.5630; neighbours 1 P at 1.50 Å, 1 Mo at 2.07 Å, 1 Ba at 2.86 Å
O ×1 at 0.8276 0.8625 0.9323; neighbours 1 P at 1.50 Å, 1 Mo at 2.14 Å, 1 Ba at 3.08 Å
O ×1 at 0.8490 0.5325 0.3631; neighbours 2 P at 1.59–1.64 Å, 1 Ba at 3.02 Å
O ×1 at 0.4832 0.1448 0.1481; neighbours 2 P at 1.59–1.61 Å
O ×1 at 0.3858 0.7400 0.0836; neighbours 1 P at 1.50 Å, 1 Mo at 2.06 Å, 1 Ba at 3.47 Å
O ×1 at 0.2536 0.6282 0.3837; neighbours 1 P at 1.49 Å, 1 Mo at 2.07 Å
O ×1 at 0.6459 0.2929 0.9062; neighbours 1 P at 1.54 Å, 1 Mg at 2.07 Å, 1 Mo at 2.16 Å
O ×1 at 0.7211 0.3807 0.6091; neighbours 1 P at 1.53 Å, 1 Mg at 1.98 Å, 1 Mo at 2.25 Å
O ×1 at 0.3343 0.5682 0.9093; neighbours 1 P at 1.54 Å, 1 Mo at 2.10 Å, 1 Ba at 2.72 Å
O ×1 at 0.4122 0.6238 0.5868; neighbours 1 P at 1.52 Å, 1 Mo at 2.11 Å, 1 Ba at 2.77 Å
O ×1 at 0.6409 0.4432 0.1056; neighbours 1 P at 1.53 Å, 1 Mo at 2.11 Å, 1 Ba at 2.82 Å
O ×1 at 0.1271 0.4503 0.6231; neighbours 2 P at 1.62–1.65 Å, 1 Mg at 2.23 Å
O ×1 at 0.2367 0.8823 0.8830; neighbours 1 P at 1.50 Å, 1 Mo at 2.24 Å, 1 Ba at 3.34 Å
O ×1 at 0.1336 0.7798 0.5763; neighbours 1 P at 1.50 Å, 1 Mo at 2.05 Å, 1 Ba at 3.11 Å
O ×1 at 0.8118 0.1692 0.1006; neighbours 1 P at 1.50 Å, 1 Mo at 2.21 Å, 1 Ba at 3.04 Å
O ×1 at 0.8286 0.2061 0.4253; neighbours 1 P at 1.51 Å, 1 Mo at 2.10 Å, 1 Ba at 3.04 Å
O ×1 at 0.5564 0.8170 0.8320; neighbours 2 P at 1.60–1.62 Å, 1 Ba at 3.15 Å
O ×1 at 0.5520 0.3699 0.4152; neighbours 1 P at 1.52 Å, 1 Mo at 2.15 Å, 1 Ba at 2.94 Å
Volume 569.0 Å³ per formula unit, formation energy -2.390 eV/atom

Na3Fe2P2O8F3
Space group P4_2/mbc (No. 135), 144 atoms in the conventional cell
Cell: a = 12.750 Å, c = 10.568 Å
Na ×8 at 0.6222 0.6313 0.5000; neighbours 3 F at 2.31–2.42 Å, 4 O at 2.40–2.53 Å
Na ×8 at 0.4098 0.1253 0.5000; neighbours 4 O at 2.35–2.56 Å, 3 F at 2.39–2.62 Å
Na ×8 at 0.8412 0.1215 0.0000; neighbours 4 O at 2.39–2.56 Å, 3 F at 2.45–2.57 Å
Fe ×16 at 0.7485 0.9972 0.6884; neighbours 2 F at 1.92–1.99 Å, 4 O at 1.96–2.02 Å
P ×8 at 0.2514 0.2486 0.7500; neighbours 4 O at 1.53 Å
P ×4 at 0.5000 0.5000 0.2500; neighbours 4 O at 1.54 Å
P ×4 at 0.0000 0.5000 0.2500; neighbours 4 O at 1.53 Å
O ×16 at 0.7587 0.1498 0.6741; neighbours 1 P at 1.53 Å, 1 Fe at 1.96 Å, 1 Na at 2.40 Å
O ×16 at 0.1583 0.7418 0.1542; neighbours 1 P at 1.54 Å, 1 Fe at 2.02 Å, 2 Na at 2.39–2.56 Å
O ×16 at 0.5124 0.5952 0.8377; neighbours 1 P at 1.54 Å, 1 Fe at 2.01 Å, 2 Na at 2.53–2.56 Å
O ×16 at 0.5962 0.9997 0.6639; neighbours 1 P at 1.53 Å, 1 Fe at 1.96 Å, 1 Na at 2.35 Å
F ×16 at 0.0130 0.7576 0.3692; neighbours 1 Fe at 1.92 Å, 3 Na at 2.39–2.45 Å
F ×8 at 0.9992 0.2464 0.0000; neighbours 2 Fe at 1.99 Å, 3 Na at 2.31–2.62 Å
Volume 214.8 Å³ per formula unit, formation energy -2.516 eV/atom

Cd4P2Cl3
Space group Pa-3 (No. 205), 72 atoms in the conventional cell
Cell: a = 12.114 Å
Cd ×8 at 0.2222 0.7222 0.7778; neighbours 1 P at 2.47 Å, 3 Cl at 2.61 Å
Cd ×24 at 0.2489 0.5261 0.0138; neighbours 2 P at 2.45–2.48 Å, 2 Cl at 2.67–2.81 Å
P ×8 at 0.4482 0.5518 0.0518; neighbours 1 P at 2.17 Å, 3 Cd at 2.48 Å
P ×8 at 0.1043 0.6043 0.8957; neighbours 4 Cd at 2.45–2.47 Å
Cl ×24 at 0.1863 0.5706 0.2322; neighbours 3 Cd at 2.61–2.81 Å
Volume 222.2 Å³ per formula unit, formation energy -0.748 eV/atom

Lu3Mn3Ga2Si
Space group P-62m (No. 189), 9 atoms in the conventional cell
Cell: a = 6.967 Å, c = 4.016 Å
Lu ×3 at 0.4140 0.0000 0.5000; neighbours 1 Si at 2.88 Å, 4 Ga at 2.90 Å, 6 Mn at 3.17–3.21 Å, 6 Lu at 3.63–4.02 Å
Mn ×3 at 0.2339 0.2339 0.0000; neighbours 2 Si at 2.59 Å, 2 Ga at 2.74 Å, 2 Mn at 2.82 Å, 6 Lu at 3.17–3.21 Å
Ga ×2 at 0.3333 0.6667 0.0000; neighbours 3 Mn at 2.74 Å, 6 Lu at 2.90 Å
Si ×1 at 0.0000 0.0000 0.5000; neighbours 6 Mn at 2.59 Å, 3 Lu at 2.88 Å
Volume 168.8 Å³ per formula unit, formation energy -0.477 eV/atom

V4NO11
Space group Cm (No. 8), 32 atoms in the conventional cell
Cell: a = 11.516 Å, b = 3.660 Å, c = 9.383 Å, β = 100.61 °
V ×2 at 0.5923 0.5000 0.1580; neighbours 6 O at 1.60–2.35 Å
V ×2 at 0.9115 0.0000 0.8410; neighbours 6 O at 1.62–2.32 Å
V ×2 at 0.7965 0.0000 0.1621; neighbours 6 O at 1.61–2.59 Å
V ×2 at 0.7084 0.5000 0.8385; neighbours 6 O at 1.59–2.59 Å
N ×2 at 0.9254 0.5000 0.5046; neighbours 1 O at 1.07 Å
O ×2 at 0.6002 0.5000 0.3298; neighbours 1 V at 1.60 Å
O ×2 at 0.9051 0.0000 0.6669; neighbours 1 V at 1.62 Å
O ×2 at 0.6255 0.0000 0.1307; neighbours 3 V at 1.90–1.94 Å
O ×2 at 0.8855 0.5000 0.8695; neighbours 3 V at 1.88–2.01 Å
O ×2 at 0.7643 0.5000 0.1193; neighbours 4 V at 1.90–2.59 Å
O ×2 at 0.7468 0.0000 0.8817; neighbours 4 V at 1.91–2.59 Å
O ×2 at 0.8439 0.0000 0.3344; neighbours 1 V at 1.61 Å
O ×2 at 0.6657 0.5000 0.6673; neighbours 1 V at 1.59 Å
O ×2 at 0.9383 0.0000 0.0925; neighbours 3 V at 1.77–2.32 Å
O ×2 at 0.5725 0.5000 0.9041; neighbours 3 V at 1.78–2.35 Å
O ×2 at 0.5178 0.0000 0.4996; neighbours 1 N at 1.07 Å
Volume 194.4 Å³ per formula unit, formation energy -1.971 eV/atom

MoPO5
Space group P2_1/c (No. 14), 28 atoms in the conventional cell
Cell: a = 7.336 Å, b = 7.012 Å, c = 7.683 Å, β = 120.73 °
Mo ×4 at 0.2471 0.7282 0.7003; neighbours 6 O at 1.68–2.37 Å
P ×4 at 0.2496 0.1358 0.4955; neighbours 4 O at 1.53 Å
O ×4 at 0.0598 0.2287 0.8949; neighbours 1 P at 1.53 Å, 1 Mo at 1.98 Å
O ×4 at 0.2468 0.6610 0.4909; neighbours 2 Mo at 1.68–2.37 Å
O ×4 at 0.7670 0.9941 0.3529; neighbours 1 P at 1.53 Å, 1 Mo at 1.98 Å
O ×4 at 0.5539 0.7371 0.3931; neighbours 1 P at 1.53 Å, 1 Mo at 1.98 Å
O ×4 at 0.2620 0.4830 0.8351; neighbours 1 P at 1.53 Å, 1 Mo at 1.98 Å
Volume 84.9 Å³ per formula unit, formation energy -2.226 eV/atom